Relaxed crystal structures (calculated, machine-learned potential, ±0.7 kcal/mol per atom)

### Li8TiS6
Space group R-3 (No. 148), 45 atoms in the conventional cell
Cell: a = 6.632 Å, c = 18.132 Å
Li ×18 at 0.3472 0.0281 0.5466; neighbours 4 S at 2.34–2.47 Å
Li ×6 at 0.0000 0.0000 0.6625; neighbours 6 S at 2.61–2.77 Å
Ti ×3 at 0.3333 0.6667 0.6667; neighbours 6 S at 2.48 Å
S ×18 at 0.3536 0.0297 0.4103; neighbours 6 Li at 2.34–2.77 Å, 1 Ti at 2.48 Å
Volume 230.2 Å³ per formula unit, formation energy -512 kcal/mol

### LiTi3S6
Space group P-3m1 (No. 164), 10 atoms in the conventional cell
Cell: a = 3.403 Å, c = 17.434 Å
Li ×1 at 0.0000 0.0000 0.5000; neighbours 6 S at 2.54 Å
Ti ×2 at 0.0000 0.0000 0.6789; neighbours 6 S at 2.40–2.47 Å
Ti ×1 at 0.0000 0.0000 0.0000; neighbours 6 S at 2.42 Å
S ×2 at 0.6667 0.3333 0.2419; neighbours 3 Ti at 2.40 Å
S ×2 at 0.3333 0.6667 0.0809; neighbours 3 Ti at 2.42 Å
S ×2 at 0.3333 0.6667 0.4074; neighbours 3 Ti at 2.47 Å, 3 Li at 2.54 Å
Volume 174.8 Å³ per formula unit, formation energy -346 kcal/mol